Crystal structures (calculated, from a machine-learned potential, ±0.7 kcal/mol per atom)

Li9Co5Mn2O16
Space group Pm (No. 6), 32 atoms in the conventional cell
Cell: a = 7.943 Å, b = 2.819 Å, c = 11.575 Å, β = 90.92 °
Li ×1 at 0.9984 0.0000 0.2635; neighbours 6 O at 1.90–2.23 Å
Li ×1 at 0.7801 0.5000 0.6020; neighbours 6 O at 1.89–2.39 Å
Li ×1 at 0.4993 0.0000 0.0086; neighbours 6 O at 2.03–2.18 Å
Li ×1 at 0.2292 0.5000 0.3900; neighbours 6 O at 1.97–2.29 Å
Li ×1 at 0.0002 0.0000 0.7301; neighbours 6 O at 1.85–2.32 Å
Li ×1 at 0.7465 0.5000 0.1382; neighbours 6 O at 1.99–2.22 Å
Li ×1 at 0.4988 0.0000 0.4879; neighbours 6 O at 1.95–2.26 Å
Li ×1 at 0.2450 0.5000 0.8690; neighbours 6 O at 2.03–2.15 Å
Li ×1 at 0.0026 0.0000 0.5038; neighbours 6 O at 2.01–2.08 Å
Mn ×1 at 0.9991 0.0000 0.0018; neighbours 6 O at 1.90–1.92 Å, 2 Mn at 2.82 Å
Mn ×1 at 0.5033 0.0000 0.7488; neighbours 6 O at 1.87–1.95 Å, 2 Mn at 2.82 Å
Co ×1 at 0.7534 0.5000 0.3744; neighbours 6 O at 1.82–1.98 Å
Co ×1 at 0.2480 0.5000 0.1261; neighbours 6 O at 1.89–1.95 Å
Co ×1 at 0.7513 0.5000 0.8766; neighbours 6 O at 1.90–1.93 Å
Co ×1 at 0.4965 0.0000 0.2496; neighbours 6 O at 1.90–1.94 Å
Co ×1 at 0.2482 0.5000 0.6233; neighbours 6 O at 1.84–2.04 Å
O ×1 at 0.0038 0.5000 0.1141; neighbours 2 Mn at 1.92 Å, 1 Co at 1.94 Å, 3 Li at 2.07–2.23 Å
O ×1 at 0.7440 0.0000 0.4834; neighbours 2 Co at 1.89 Å, 4 Li at 1.95–2.06 Å
O ×1 at 0.5099 0.5000 0.8653; neighbours 1 Co at 1.92 Å, 2 Mn at 1.95 Å, 3 Li at 2.11–2.18 Å
O ×1 at 0.2566 0.0000 0.2351; neighbours 3 Co at 1.89–1.91 Å, 3 Li at 2.08–2.29 Å
O ×1 at 0.0163 0.5000 0.6275; neighbours 1 Co at 1.84 Å, 5 Li at 1.85–2.01 Å
O ×1 at 0.7583 0.0000 0.9904; neighbours 1 Mn at 1.91 Å, 2 Co at 1.93 Å, 3 Li at 2.07–2.22 Å
O ×1 at 0.5045 0.5000 0.3594; neighbours 3 Co at 1.90–1.98 Å, 3 Li at 2.05–2.22 Å
O ×1 at 0.2679 0.0000 0.7443; neighbours 1 Mn at 1.87 Å, 2 Co at 1.99 Å, 3 Li at 2.03–2.13 Å
O ×1 at 0.9825 0.5000 0.3725; neighbours 1 Co at 1.82 Å, 5 Li at 1.90–2.08 Å
O ×1 at 0.7433 0.0000 0.7663; neighbours 2 Co at 1.90 Å, 1 Mn at 1.91 Å, 3 Li at 2.09–2.39 Å
O ×1 at 0.4863 0.5000 0.1346; neighbours 3 Co at 1.89–1.94 Å, 3 Li at 2.03–2.07 Å
O ×1 at 0.2570 0.0000 0.5156; neighbours 2 Co at 1.88 Å, 4 Li at 1.95–2.03 Å
O ×1 at 0.9920 0.5000 0.8887; neighbours 1 Co at 1.91 Å, 2 Mn at 1.92 Å, 3 Li at 2.03–2.32 Å
O ×1 at 0.7359 0.0000 0.2587; neighbours 3 Co at 1.90–1.95 Å, 3 Li at 1.99–2.08 Å
O ×1 at 0.5037 0.5000 0.6406; neighbours 2 Mn at 1.89 Å, 1 Co at 2.04 Å, 3 Li at 2.25 Å
O ×1 at 0.2380 0.0000 0.0096; neighbours 1 Mn at 1.90 Å, 2 Co at 1.95 Å, 3 Li at 2.08–2.15 Å
Volume 259.2 Å³ per formula unit, formation energy −1361 kcal/mol

---

Li9Co5Mn2O16
Space group C2/m (No. 12), 64 atoms in the conventional cell
Cell: a = 37.554 Å, b = 2.836 Å, c = 4.976 Å, β = 93.26 °
Li ×4 at 0.0583 0.0000 0.1785; neighbours 6 O at 1.92–2.27 Å
Li ×4 at 0.4419 0.0000 0.3368; neighbours 6 O at 2.04–2.13 Å
Li ×4 at 0.3111 0.5000 0.4484; neighbours 6 O at 2.07–2.16 Å
Li ×4 at 0.3119 0.0000 0.9403; neighbours 6 O at 2.02–2.12 Å
Li ×2 at 0.0000 0.0000 0.5000; neighbours 6 O at 2.00–2.06 Å
Mn ×4 at 0.1251 0.0000 0.8617; neighbours 6 O at 1.88–1.93 Å
Co ×2 at 0.5000 0.0000 0.0000; neighbours 6 O at 1.81–1.92 Å
Co ×4 at 0.2499 0.0000 0.2497; neighbours 6 O at 1.92 Å
Co ×4 at 0.1245 0.5000 0.3625; neighbours 6 O at 2.01–2.08 Å
O ×4 at 0.0971 0.5000 0.9925; neighbours 2 Mn at 1.90 Å, 1 Co at 2.06 Å, 3 Li at 2.13–2.27 Å
O ×4 at 0.4725 0.5000 0.1439; neighbours 2 Co at 1.92 Å, 4 Li at 1.92–2.09 Å
O ×4 at 0.3457 0.0000 0.2714; neighbours 2 Mn at 1.93 Å, 3 Li at 2.02–2.15 Å, 1 Co at 2.08 Å
O ×4 at 0.2232 0.5000 0.4074; neighbours 3 Co at 1.93 Å, 3 Li at 2.07–2.11 Å
O ×4 at 0.0961 0.0000 0.5403; neighbours 1 Mn at 1.88 Å, 2 Co at 2.01 Å, 3 Li at 2.12–2.23 Å
O ×4 at 0.4711 0.0000 0.6950; neighbours 1 Co at 1.81 Å, 5 Li at 1.93–2.06 Å
O ×4 at 0.3455 0.5000 0.8109; neighbours 1 Mn at 1.91 Å, 3 Li at 2.03–2.16 Å, 2 Co at 2.03 Å
O ×4 at 0.2236 0.0000 0.9049; neighbours 3 Co at 1.92 Å, 3 Li at 2.12 Å
Volume 264.5 Å³ per formula unit, formation energy −1340 kcal/mol